# Lowest-energy products of mixtures of solids, 0 K (calculated)

Np2S5 + US3: no products of lower energy found

SnSe2 + Th -> Sn + ThSe2
Formation energies (kJ/mol): SnSe2 -125; Th 0; Sn 0; ThSe2 -585.
ΔE = 1×(0) + 1×(-585) − 1×(-125) − 1×(0) = -460 ± 15 kJ/mol

TaF5 + BeF2: no products of lower energy found

---

WS2 + 2 Ba ⟶ W + 2 BaS   −687 ± 16 kJ/mol
TcO2 + 2 WO2 ⟶ Tc + 2 WO3   −67 ± 17 kJ/mol
MgI2 + Cr: no products of lower energy found
AlBr3 + Cd: no products of lower energy found
ThI4 + TlI: no products of lower energy found
MgS + SnS2: no products of lower energy found

---

3 VF5 + 2 Bi = 2 BiF3 + 3 VF3   -10.06 ± 0.4 eV
3 CuO + 2 Pr = 3 Cu + Pr2O3   -13.81 ± 0.16 eV
TlF + 2 XeF4 = TlF3 + 2 XeF3   -3.09 ± 0.09 eV
As2Se3 + Sc2Se3: no products of lower energy found
2 Fe2O3 + 2 W = 3 Fe + WO2 + FeWO4   -1.18 ± 0.2 eV
3 MgO + 3 Pm = Mg3Pm + Pm2O3   -0.74 ± 0.18 eV
US3 + Al2S3: no products of lower energy found
TiCl4 + GeCl4: no products of lower energy found

---

TmN + Mg3N2: no products of lower energy found
3 PuSe2 + 2 Mn → 2 MnSe + Pu3Se4   -2.73 ± 0.4 eV
Tm2Te3 + 2 Sc → Sc2Te + 2 TmTe   -1.01 ± 0.3 eV
RuSe2 + CeSe2: no products of lower energy found